## Relaxed crystal structures (calculated, machine-learned potential, ±0.03 eV per atom)

### SrV3O11
Space group P1 (No. 1), 30 atoms in the conventional cell
Cell: a = 4.645 Å, b = 9.592 Å, c = 9.669 Å, α = 84.29 °, β = 82.49 °, γ = 83.54 °
Sr ×1 at 0.9147 0.6593 0.8301; neighbours 9 O at 2.47–3.27 Å
Sr ×1 at 0.1714 0.2950 0.2299; neighbours 11 O at 2.49–3.29 Å
V ×1 at 0.2197 0.0646 0.7519; neighbours 6 O at 1.68–2.26 Å
V ×1 at 0.7435 0.9454 0.2734; neighbours 6 O at 1.67–2.32 Å
V ×1 at 0.7104 0.1222 0.9913; neighbours 6 O at 1.61–2.46 Å
V ×1 at 0.2121 0.8748 0.5303; neighbours 5 O at 1.60–1.97 Å
V ×1 at 0.2611 0.8948 0.0289; neighbours 6 O at 1.60–2.47 Å
V ×1 at 0.7503 0.1316 0.5010; neighbours 5 O at 1.60–1.94 Å
O ×1 at 0.0055 0.9085 0.9131; neighbours 3 V at 1.72–2.46 Å, 1 Sr at 2.69 Å
O ×1 at 0.0062 0.9982 0.3919; neighbours 3 V at 1.92–1.97 Å, 1 Sr at 3.23 Å
O ×1 at 0.9601 0.1074 0.1100; neighbours 3 V at 1.72–2.47 Å, 1 Sr at 2.58 Å
O ×1 at 0.9554 0.0113 0.6341; neighbours 3 V at 1.92–1.93 Å
O ×1 at 0.4552 0.0265 0.8907; neighbours 3 V at 1.82–1.98 Å
O ×1 at 0.5335 0.8413 0.3827; neighbours 2 V at 1.67–1.95 Å
O ×1 at 0.5065 0.9934 0.1340; neighbours 3 V at 1.84–1.99 Å, 1 Sr at 3.29 Å
O ×1 at 0.4289 0.1676 0.6405; neighbours 2 V at 1.68–1.90 Å
O ×1 at 0.4628 0.7516 0.9996; neighbours 1 V at 1.60 Å, 1 Sr at 2.62 Å
O ×1 at 0.9097 0.2731 0.4761; neighbours 1 V at 1.60 Å, 1 Sr at 2.53 Å
O ×1 at 0.5127 0.2688 0.0113; neighbours 1 V at 1.61 Å, 1 Sr at 2.49 Å
O ×1 at 0.0535 0.7332 0.5627; neighbours 1 V at 1.60 Å, 1 Sr at 2.63 Å
O ×1 at 0.9525 0.1787 0.8270; neighbours 2 V at 1.70–1.89 Å
O ×1 at 0.0111 0.8348 0.1931; neighbours 2 V at 1.70–1.92 Å
O ×1 at 0.4497 0.5693 0.8012; neighbours 1 O at 1.40 Å, 2 Sr at 2.47–2.53 Å
O ×1 at 0.6390 0.4123 0.2439; neighbours 1 O at 1.35 Å, 2 Sr at 2.58 Å
O ×1 at 0.9427 0.5068 0.0714; neighbours 1 O at 1.35 Å, 2 Sr at 2.63 Å
O ×1 at 0.1654 0.4445 0.7030; neighbours 1 O at 1.31 Å, 1 Sr at 2.59 Å
O ×1 at 0.4355 0.4622 0.7144; neighbours 2 O at 1.31–1.40 Å, 1 Sr at 3.06 Å
O ×1 at 0.6675 0.5121 0.1361; neighbours 2 O at 1.35 Å, 3 Sr at 3.12–3.27 Å
O ×1 at 0.4142 0.8836 0.6641; neighbours 2 V at 1.71–2.07 Å
O ×1 at 0.5493 0.1272 0.3622; neighbours 2 V at 1.74–2.08 Å, 1 Sr at 2.62 Å
Volume 211.4 Å³ per formula unit, formation energy -30.39 eV per formula unit

### SrV4O10
Space group P-1 (No. 2), 30 atoms in the conventional cell
Cell: a = 6.159 Å, b = 7.371 Å, c = 8.740 Å, α = 89.98 °, β = 88.38 °, γ = 72.56 °
Sr ×2 at 0.8204 0.2935 0.9923; neighbours 8 O at 2.53–3.07 Å
V ×2 at 0.8779 0.5387 0.3394; neighbours 6 O at 1.65–2.31 Å
V ×2 at 0.5439 0.1191 0.6580; neighbours 6 O at 1.61–2.54 Å
V ×2 at 0.8609 0.0291 0.3390; neighbours 6 O at 1.65–2.20 Å
V ×2 at 0.5256 0.6135 0.6639; neighbours 6 O at 1.65–2.31 Å
O ×2 at 0.9191 0.9965 0.1536; neighbours 1 V at 1.65 Å, 2 Sr at 2.53–2.57 Å
O ×2 at 0.9086 0.5486 0.1514; neighbours 1 V at 1.65 Å, 2 Sr at 2.53–2.60 Å
O ×2 at 0.8461 0.5300 0.6032; neighbours 3 V at 1.71–2.31 Å
O ×2 at 0.8276 0.0494 0.5906; neighbours 3 V at 1.75–2.20 Å
O ×2 at 0.8046 0.3061 0.3438; neighbours 3 V at 1.90–1.97 Å, 1 Sr at 3.07 Å
O ×2 at 0.7919 0.7965 0.3769; neighbours 3 V at 1.84–2.00 Å
O ×2 at 0.5671 0.1363 0.8400; neighbours 1 V at 1.61 Å, 1 Sr at 2.60 Å
O ×2 at 0.5592 0.5802 0.8493; neighbours 1 V at 1.65 Å, 2 Sr at 2.59 Å
O ×2 at 0.5301 0.6210 0.3995; neighbours 4 V at 1.90–2.31 Å
O ×2 at 0.5261 0.1140 0.3684; neighbours 4 V at 1.91–2.54 Å
Volume 189.2 Å³ per formula unit, formation energy -39.64 eV per formula unit

### Sr4V3O10
Space group I4/mmm (No. 139), 34 atoms in the conventional cell
Cell: a = 3.818 Å, c = 27.769 Å
Sr ×4 at 0.0000 0.0000 0.7023; neighbours 9 O at 2.48–2.71 Å
Sr ×4 at 0.0000 0.0000 0.5685; neighbours 12 O at 2.70–2.71 Å
V ×4 at 0.0000 0.0000 0.8617; neighbours 6 O at 1.91–1.95 Å
V ×2 at 0.0000 0.0000 0.0000; neighbours 6 O at 1.91 Å
O ×4 at 0.0000 0.0000 0.7916; neighbours 1 V at 1.95 Å, 5 Sr at 2.48–2.71 Å
O ×8 at 0.0000 0.5000 0.8622; neighbours 2 V at 1.91 Å, 4 Sr at 2.62–2.71 Å
O ×4 at 0.0000 0.0000 0.9310; neighbours 2 V at 1.91 Å, 4 Sr at 2.70 Å
O ×4 at 0.5000 0.0000 0.0000; neighbours 2 V at 1.91 Å, 4 Sr at 2.70 Å
Volume 202.4 Å³ per formula unit, formation energy -51.29 eV per formula unit
Same arrangement of atoms: Ba4Hf3O10, Ba4Zr3S10, Sr4Cr3O10, Ni3La4O10

### SrVO3
Space group Pm-3m (No. 221), 5 atoms in the conventional cell
Cell: a = 3.822 Å
Sr ×1 at 0.0000 0.0000 0.0000; neighbours 12 O at 2.70 Å
V ×1 at 0.5000 0.5000 0.5000; neighbours 6 O at 1.91 Å
O ×3 at 0.5000 0.0000 0.5000; neighbours 2 V at 1.91 Å, 4 Sr at 2.70 Å
Volume 55.8 Å³ per formula unit, formation energy -15.00 eV per formula unit
Same arrangement of atoms: YbTcO3, TlTcO3, PaTaO3, NpMoO3

### Sr2VO4
Space group Pna2_1 (No. 33), 56 atoms in the conventional cell
Cell: a = 13.969 Å, b = 5.769 Å, c = 10.099 Å
Sr ×4 at 0.1302 0.7283 0.0321; neighbours 8 O at 2.45–2.85 Å
Sr ×4 at 0.2045 0.6904 0.6764; neighbours 8 O at 2.51–3.23 Å
Sr ×4 at 0.3793 0.6889 0.9528; neighbours 8 O at 2.50–2.82 Å
Sr ×4 at 0.4500 0.7331 0.3104; neighbours 8 O at 2.48–3.34 Å
V ×4 at 0.0285 0.2751 0.1628; neighbours 4 O at 1.75–1.82 Å
V ×4 at 0.2779 0.1964 0.8212; neighbours 5 O at 1.78–2.34 Å
O ×4 at 0.1212 0.8642 0.2736; neighbours 1 V at 1.78 Å, 4 Sr at 2.48–3.23 Å
O ×4 at 0.2424 0.5058 0.4563; neighbours 1 V at 1.78 Å, 3 Sr at 2.50–2.52 Å
O ×4 at 0.1390 0.3858 0.2255; neighbours 2 V at 1.79–2.34 Å, 3 Sr at 2.51–2.78 Å
O ×4 at 0.2098 0.4506 0.8858; neighbours 1 V at 1.87 Å, 4 Sr at 2.45–2.82 Å
O ×4 at 0.4535 0.2817 0.3057; neighbours 1 V at 1.81 Å, 5 Sr at 2.59–3.17 Å
O ×4 at 0.3008 0.6411 0.1778; neighbours 1 V at 1.85 Å, 5 Sr at 2.53–3.17 Å
O ×4 at 0.9719 0.5307 0.0925; neighbours 1 V at 1.82 Å, 4 Sr at 2.51–2.90 Å
O ×4 at 0.0128 0.0643 0.0401; neighbours 1 V at 1.75 Å, 4 Sr at 2.53–3.34 Å
Volume 101.7 Å³ per formula unit, formation energy -21.10 eV per formula unit

### Sr2V3O9
Space group P-1 (No. 2), 56 atoms in the conventional cell
Cell: a = 6.936 Å, b = 7.270 Å, c = 16.171 Å, α = 89.92 °, β = 89.98 °, γ = 63.91 °
Sr ×2 at 0.2472 0.5000 0.1269; neighbours 10 O at 2.52–3.38 Å
Sr ×2 at 0.7504 0.9977 0.6269; neighbours 10 O at 2.52–3.35 Å
Sr ×2 at 0.7504 0.9974 0.0483; neighbours 11 O at 2.55–3.33 Å
Sr ×2 at 0.7502 0.4973 0.4517; neighbours 11 O at 2.56–3.34 Å
V ×2 at 0.2511 0.9989 0.1598; neighbours 4 O at 1.69–1.73 Å
V ×2 at 0.7488 0.5002 0.6599; neighbours 4 O at 1.69–1.73 Å
V ×2 at 0.7516 0.9990 0.4213; neighbours 4 O at 1.67–1.76 Å
V ×2 at 0.7508 0.2159 0.2445; neighbours 6 O at 1.64–2.19 Å
V ×2 at 0.2492 0.2842 0.7445; neighbours 6 O at 1.64–2.19 Å
V ×2 at 0.2499 0.5006 0.9213; neighbours 4 O at 1.67–1.76 Å
O ×2 at 0.4428 0.8302 0.2262; neighbours 2 V at 1.73–1.98 Å, 1 Sr at 2.74 Å
O ×2 at 0.3650 0.1117 0.0979; neighbours 1 V at 1.69 Å, 3 Sr at 2.55–2.72 Å
O ×2 at 0.1408 0.8851 0.0967; neighbours 1 V at 1.69 Å, 3 Sr at 2.58–2.71 Å
O ×2 at 0.6516 0.8569 0.3620; neighbours 2 V at 1.76–1.97 Å, 2 Sr at 2.52–2.80 Å
O ×2 at 0.4435 0.3284 0.2749; neighbours 2 V at 1.73–1.98 Å, 1 Sr at 2.76 Å
O ×2 at 0.9462 0.3310 0.7241; neighbours 2 V at 1.73–2.00 Å, 1 Sr at 2.77 Å
O ×2 at 0.5582 0.1632 0.4818; neighbours 1 V at 1.67 Å, 4 Sr at 2.68–3.35 Å
O ×2 at 0.8602 0.6124 0.5962; neighbours 1 V at 1.69 Å, 3 Sr at 2.58–2.70 Å
O ×2 at 0.7579 0.9990 0.2124; neighbours 2 V at 1.64–2.19 Å, 1 Sr at 2.65 Å
O ×2 at 0.6358 0.3860 0.5984; neighbours 1 V at 1.69 Å, 3 Sr at 2.56–2.73 Å
O ×2 at 0.1548 0.3567 0.8604; neighbours 2 V at 1.76–1.98 Å, 2 Sr at 2.52–2.78 Å
O ×2 at 0.9471 0.8295 0.7770; neighbours 2 V at 1.73–2.00 Å, 1 Sr at 2.79 Å
O ×2 at 0.0534 0.6637 0.9812; neighbours 1 V at 1.67 Å, 4 Sr at 2.65–3.33 Å
O ×2 at 0.6488 0.3587 0.1383; neighbours 2 V at 1.76–1.97 Å, 2 Sr at 2.52–2.81 Å
O ×2 at 0.9466 0.8367 0.4820; neighbours 1 V at 1.67 Å, 4 Sr at 2.64–3.34 Å
O ×2 at 0.5582 0.6628 0.0174; neighbours 1 V at 1.67 Å, 4 Sr at 2.67–3.38 Å
O ×2 at 0.8480 0.1416 0.3601; neighbours 2 V at 1.76–1.98 Å, 2 Sr at 2.52–2.79 Å
O ×2 at 0.7578 0.4988 0.2875; neighbours 2 V at 1.64–2.19 Å, 1 Sr at 2.65 Å
Volume 183.1 Å³ per formula unit, formation energy -40.16 eV per formula unit

### Sr2V3O9
Space group P1 (No. 1), 28 atoms in the conventional cell
Cell: a = 6.935 Å, b = 7.271 Å, c = 8.912 Å, α = 103.59 °, β = 102.14 °, γ = 116.09 °
Sr ×1 at 0.1190 0.8730 0.7461; neighbours 10 O at 2.51–3.38 Å
Sr ×1 at 0.2985 0.5501 0.0967; neighbours 11 O at 2.56–3.32 Å
Sr ×1 at 0.7021 0.4532 0.9033; neighbours 11 O at 2.56–3.31 Å
Sr ×1 at 0.8762 0.1238 0.2540; neighbours 10 O at 2.51–3.36 Å
V ×1 at 0.0906 0.3406 0.6803; neighbours 4 O at 1.69–1.73 Å
V ×1 at 0.6698 0.9216 0.8426; neighbours 4 O at 1.67–1.76 Å
V ×1 at 0.4948 0.5284 0.4894; neighbours 6 O at 1.64–2.19 Å
V ×1 at 0.3292 0.0795 0.1573; neighbours 4 O at 1.66–1.76 Å
V ×1 at 0.5053 0.0389 0.5106; neighbours 6 O at 1.64–2.19 Å
V ×1 at 0.9105 0.6590 0.3198; neighbours 4 O at 1.69–1.73 Å
O ×1 at 0.0435 0.5178 0.8062; neighbours 1 V at 1.69 Å, 3 Sr at 2.58–2.70 Å
O ×1 at 0.1679 0.8963 0.4495; neighbours 2 V at 1.73–1.98 Å, 1 Sr at 2.77 Å
O ×1 at 0.0744 0.8555 0.0358; neighbours 1 V at 1.67 Å, 4 Sr at 2.66–3.34 Å
O ×1 at 0.2159 0.4428 0.5475; neighbours 2 V at 1.73–1.98 Å, 1 Sr at 2.74 Å
O ×1 at 0.2668 0.2904 0.8046; neighbours 1 V at 1.69 Å, 3 Sr at 2.56–2.73 Å
O ×1 at 0.5398 0.8211 0.9664; neighbours 1 V at 1.67 Å, 4 Sr at 2.65–3.38 Å
O ×1 at 0.4869 0.9975 0.2793; neighbours 2 V at 1.76–1.98 Å, 2 Sr at 2.52–2.80 Å
O ×1 at 0.4698 0.7133 0.4251; neighbours 2 V at 1.64–2.19 Å, 1 Sr at 2.66 Å
O ×1 at 0.2892 0.2809 0.2763; neighbours 2 V at 1.76–1.97 Å, 2 Sr at 2.51–2.79 Å
O ×1 at 0.7042 0.7165 0.7215; neighbours 2 V at 1.76–1.98 Å, 2 Sr at 2.52–2.78 Å
O ×1 at 0.5450 0.2879 0.5750; neighbours 2 V at 1.64–2.19 Å, 1 Sr at 2.65 Å
O ×1 at 0.5083 0.0015 0.7226; neighbours 2 V at 1.76–1.97 Å, 2 Sr at 2.51–2.81 Å
O ×1 at 0.4633 0.1822 0.0365; neighbours 1 V at 1.66 Å, 4 Sr at 2.66–3.36 Å
O ×1 at 0.7354 0.7075 0.1926; neighbours 1 V at 1.69 Å, 3 Sr at 2.57–2.69 Å
O ×1 at 0.7779 0.5553 0.4489; neighbours 2 V at 1.73–2.00 Å, 1 Sr at 2.76 Å
O ×1 at 0.9256 0.1453 0.9613; neighbours 1 V at 1.67 Å, 4 Sr at 2.67–3.32 Å
O ×1 at 0.8293 0.1059 0.5541; neighbours 2 V at 1.73–2.00 Å, 1 Sr at 2.79 Å
O ×1 at 0.9618 0.4833 0.1967; neighbours 1 V at 1.69 Å, 3 Sr at 2.56–2.74 Å
Volume 183.1 Å³ per formula unit, formation energy -40.16 eV per formula unit

### SrV10O15
Space group Cmce (No. 64), 104 atoms in the conventional cell
Cell: a = 11.521 Å, b = 10.028 Å, c = 9.316 Å
Sr ×4 at 0.5000 0.5000 0.0000; neighbours 12 O at 2.69–2.94 Å
V ×8 at 0.5000 0.8200 0.1333; neighbours 6 O at 1.97–2.19 Å
V ×16 at 0.1266 0.4143 0.8583; neighbours 6 O at 1.94–2.15 Å, 1 V at 2.84 Å
V ×16 at 0.7540 0.6676 0.6149; neighbours 6 O at 1.99–2.07 Å, 3 V at 2.52–2.84 Å
O ×4 at 0.0000 0.5000 0.0000; neighbours 6 V at 2.15–2.19 Å
O ×8 at 0.2450 0.5000 0.0000; neighbours 4 V at 2.00–2.08 Å, 1 Sr at 2.94 Å
O ×8 at 0.5000 0.6503 0.2395; neighbours 3 V at 1.94–1.97 Å, 1 Sr at 2.69 Å
O ×8 at 0.7500 0.3242 0.7500; neighbours 4 V at 1.96–2.01 Å
O ×16 at 0.6263 0.5891 0.7456; neighbours 4 V at 2.00–2.07 Å, 1 Sr at 2.92 Å
O ×16 at 0.3795 0.2432 0.0046; neighbours 4 V at 1.99–2.04 Å, 1 Sr at 2.93 Å
Volume 269.1 Å³ per formula unit, formation energy -67.08 eV per formula unit